## Reaction energies between solids at 0 K (calculated)

2 GaI3 + Lu2Se3 → Ga2Se3 + 2 LuI3   0 ± 9 kcal/mol
2 ZnO + HfBr4 → 2 ZnBr2 + HfO2   -84 ± 3 kcal/mol

## Lowest-energy products of mixtures of solids, 0 K

GaI3 + SmI3: no products of lower energy found
CeO2 + Fe2O3: no products of lower energy found
AsF5 + CdF2: no products of lower energy found

## Reaction energies between solids at 0 K

GaI3 + LaN = GaN + LaI3   −3.19 ± 0.2 eV
3 Na2S + Sc2Se3 = 3 Na2Se + Sc2S3   −1.08 ± 0.4 eV
3 MgBr2 + Gd2Se3 = 3 MgSe + 2 GdBr3   0.80 ± 0.4 eV
Sc2Te3 + 2 NdF3 = 2 ScF3 + Nd2Te3   −0.50 ± 0.4 eV
4 YF3 + 3 HfI4 = 4 YI3 + 3 HfF4   0.80 ± 0.2 eV
2 Lu2O3 + 3 ZrTe2 = 2 Lu2Te3 + 3 ZrO2   −0.99 ± 0.6 eV

## Coordination of Ga by I alone, 33 crystal sites

| neighbours | share |
| --- | --- |
| 1 | 3% |
| 4 | 30% |
| 5 | 3% |
| 6 | 64% |